Relaxed crystal structures (computed, from a machine-learned potential, ±5 kJ/mol per atom)

HfIr
Space group P2_1/m (No. 11), 4 atoms in the conventional cell
Cell: a = 3.071 Å, b = 4.535 Å, c = 5.057 Å, β = 99.32 °
Hf ×2; neighbours 8 Ir at 2.73–3.57 Å, 8 Hf at 3.07–3.84 Å
Ir ×2; neighbours 8 Hf at 2.73–3.57 Å, 4 Ir at 2.95–3.07 Å
Volume 34.8 Å³ per formula unit, formation energy -179 kJ/mol

CaSb4O9
Space group P-1 (No. 2), 28 atoms in the conventional cell
Cell: a = 5.231 Å, b = 8.640 Å, c = 9.679 Å, α = 85.36 °, β = 80.88 °, γ = 86.41 °
Ca ×2; neighbours 8 O at 2.34–2.83 Å
Sb ×2; neighbours 3 O at 1.96–2.02 Å
Sb ×2; neighbours 4 O at 1.94–2.30 Å
Sb ×2; neighbours 5 O at 1.82–2.15 Å
Sb ×2; neighbours 5 O at 1.83–2.12 Å
O ×2; neighbours 2 Sb at 1.92–1.95 Å
O ×2; neighbours 1 Sb at 1.82 Å, 1 Ca at 2.34 Å
O ×2; neighbours 2 Sb at 2.01 Å, 1 Ca at 2.34 Å
O ×2; neighbours 1 Sb at 1.83 Å, 1 Ca at 2.48 Å
O ×2; neighbours 2 Sb at 1.94–2.30 Å, 1 Ca at 2.44 Å
O ×2; neighbours 2 Sb at 1.91–2.03 Å, 1 Ca at 2.44 Å
O ×2; neighbours 3 Sb at 2.03–2.15 Å, 1 Ca at 2.65 Å
O ×2; neighbours 2 Sb at 1.96–2.17 Å, 1 Ca at 2.47 Å
O ×2; neighbours 2 Sb at 1.93–2.00 Å, 1 Ca at 2.83 Å
Volume 215.0 Å³ per formula unit, formation energy -2238 kJ/mol

CsLiMg6
Space group Pm (No. 6), 16 atoms in the conventional cell
Cell: a = 5.672 Å, b = 5.079 Å, c = 16.686 Å, β = 96.16 °
Cs ×1; neighbours 1 Li at 3.19 Å, 16 Mg at 3.73–4.55 Å, 4 Cs at 5.08–5.67 Å
Cs ×1; neighbours 1 Li at 3.19 Å, 16 Mg at 3.73–4.60 Å, 4 Cs at 5.08–5.67 Å
Li ×1; neighbours 7 Mg at 2.76–3.26 Å, 1 Cs at 3.19 Å
Li ×1; neighbours 7 Mg at 2.77–3.27 Å, 1 Cs at 3.19 Å
Mg ×1; neighbours 2 Li at 2.87–3.27 Å, 8 Mg at 3.06–3.38 Å, 2 Cs at 4.00–4.55 Å
Mg ×1; neighbours 1 Li at 2.77 Å, 8 Mg at 3.10–3.38 Å, 2 Cs at 3.73–4.46 Å
Mg ×1; neighbours 2 Li at 2.99 Å, 6 Mg at 3.15–3.36 Å, 4 Cs at 4.06–4.55 Å
Mg ×1; neighbours 2 Li at 3.06 Å, 9 Mg at 3.06–3.36 Å, 2 Cs at 4.52 Å
Mg ×1; neighbours 5 Mg at 3.10–3.34 Å, 4 Cs at 3.93–4.11 Å
Mg ×1; neighbours 8 Mg at 3.08–3.22 Å, 2 Cs at 4.05 Å
Mg ×1; neighbours 2 Li at 2.86–3.26 Å, 8 Mg at 3.06–3.41 Å, 2 Cs at 4.01–4.54 Å
Mg ×1; neighbours 1 Li at 2.76 Å, 8 Mg at 3.09–3.41 Å, 2 Cs at 3.73–4.41 Å
Mg ×1; neighbours 2 Li at 2.98 Å, 6 Mg at 3.15–3.34 Å, 4 Cs at 4.05–4.60 Å
Mg ×1; neighbours 9 Mg at 3.06–3.34 Å, 2 Li at 3.07 Å, 2 Cs at 4.51 Å
Mg ×1; neighbours 5 Mg at 3.09–3.35 Å, 4 Cs at 3.92–4.09 Å
Mg ×1; neighbours 8 Mg at 3.08–3.20 Å, 2 Cs at 4.06 Å
Volume 239.0 Å³ per formula unit, formation energy 112 kJ/mol

Ba2AlFe3O8
Space group P2 (No. 3), 14 atoms in the conventional cell
Cell: a = 3.970 Å, b = 3.967 Å, c = 11.137 Å, β = 96.21 °
Ba ×2; neighbours 12 O at 2.73–3.42 Å
Al ×1; neighbours 4 O at 1.75–1.82 Å
Fe ×2; neighbours 5 O at 1.82–2.20 Å
Fe ×1; neighbours 6 O at 1.98–2.12 Å
O ×2; neighbours 1 Al at 1.75 Å, 2 Fe at 1.94–2.13 Å, 2 Ba at 2.98–3.30 Å
O ×2; neighbours 1 Al at 1.82 Å, 2 Fe at 1.93–2.20 Å, 2 Ba at 3.08–3.42 Å
O ×1; neighbours 2 Fe at 1.99 Å, 4 Ba at 2.73–2.75 Å
O ×2; neighbours 2 Fe at 1.82–2.12 Å, 4 Ba at 2.81–2.83 Å
O ×1; neighbours 2 Fe at 1.98 Å, 4 Ba at 2.74 Å
Volume 174.4 Å³ per formula unit, formation energy -3224 kJ/mol

Al2S3
Space group P1 (No. 1), 30 atoms in the conventional cell
Cell: a = 6.274 Å, b = 6.751 Å, c = 15.985 Å, α = 97.83 °, β = 91.14 °, γ = 114.13 °
Al ×1; neighbours 5 S at 2.28–2.43 Å
Al ×1; neighbours 3 S at 2.34–2.43 Å
Al ×1; neighbours 4 S at 2.24–2.27 Å
Al ×1; neighbours 5 S at 2.26–2.48 Å
Al ×1; neighbours 5 S at 2.19–2.79 Å
Al ×1; neighbours 5 S at 2.29–2.47 Å
Al ×1; neighbours 4 S at 2.19–2.30 Å
Al ×1; neighbours 3 S at 2.30–2.37 Å
Al ×1; neighbours 4 S at 2.32–2.63 Å
Al ×1; neighbours 4 S at 2.23–2.34 Å
Al ×1; neighbours 3 S at 2.25–2.44 Å
Al ×1; neighbours 5 S at 2.31–2.49 Å
S ×1; neighbours 1 S at 2.06 Å, 1 Al at 2.19 Å
S ×1; neighbours 3 Al at 2.23–2.43 Å
S ×1; neighbours 3 Al at 2.24–2.48 Å
S ×1; neighbours 3 Al at 2.23–2.43 Å
S ×1; neighbours 3 Al at 2.27–2.43 Å
S ×1; neighbours 3 Al at 2.37–2.49 Å
S ×1; neighbours 3 Al at 2.25–2.43 Å
S ×1; neighbours 4 Al at 2.26–2.79 Å
S ×1; neighbours 3 Al at 2.27–2.39 Å
S ×1; neighbours 4 Al at 2.29–2.63 Å
S ×1; neighbours 3 Al at 2.26–2.47 Å
S ×1; neighbours 3 Al at 2.25–2.32 Å
S ×1; neighbours 1 S at 2.09 Å, 2 Al at 2.30–2.43 Å
S ×1; neighbours 1 S at 2.06 Å, 2 Al at 2.31 Å
S ×1; neighbours 3 Al at 2.21–2.33 Å
S ×1; neighbours 3 Al at 2.26–2.33 Å
S ×1; neighbours 2 Al at 2.19–2.25 Å
S ×1; neighbours 1 S at 2.09 Å, 2 Al at 2.34–2.36 Å
Volume 101.7 Å³ per formula unit, formation energy -487 kJ/mol

ZnLaB5O10
Space group P2_1/c (No. 14), 68 atoms in the conventional cell
Cell: a = 8.736 Å, b = 7.590 Å, c = 12.600 Å, β = 131.18 °
La ×4; neighbours 10 O at 2.37–2.89 Å
Zn ×4; neighbours 6 O at 2.04–2.33 Å
B ×4; neighbours 4 O at 1.46–1.49 Å
B ×4; neighbours 3 O at 1.36 Å
B ×4; neighbours 4 O at 1.45–1.48 Å
B ×4; neighbours 4 O at 1.45–1.50 Å
B ×4; neighbours 3 O at 1.34–1.38 Å
O ×4; neighbours 2 B at 1.47 Å, 1 Zn at 2.33 Å, 1 La at 2.58 Å
O ×4; neighbours 2 B at 1.37–1.46 Å, 1 La at 2.59 Å
O ×4; neighbours 2 B at 1.37–1.49 Å, 1 Zn at 2.04 Å
O ×4; neighbours 2 B at 1.48 Å, 1 Zn at 2.32 Å, 1 La at 2.89 Å
O ×4; neighbours 2 B at 1.48 Å, 2 La at 2.62–2.63 Å
O ×4; neighbours 2 B at 1.38–1.45 Å, 1 La at 2.53 Å
O ×4; neighbours 2 B at 1.45 Å, 1 Zn at 2.07 Å
O ×4; neighbours 2 B at 1.36–1.50 Å, 1 La at 2.66 Å
O ×4; neighbours 1 B at 1.37 Å, 2 Zn at 2.07 Å, 1 La at 2.55 Å
O ×4; neighbours 1 B at 1.34 Å, 2 La at 2.37–2.46 Å
Volume 157.2 Å³ per formula unit, formation energy -4711 kJ/mol

LiCuPO4
Space group Pnma (No. 62), 28 atoms in the conventional cell
Cell: a = 10.003 Å, b = 6.109 Å, c = 4.705 Å
Li ×4; neighbours 6 O at 2.10–2.29 Å
Cu ×4; neighbours 6 O at 1.99–2.28 Å
P ×4; neighbours 4 O at 1.50–1.59 Å
O ×4; neighbours 1 P at 1.59 Å, 2 Cu at 2.03 Å, 1 Li at 2.15 Å
O ×4; neighbours 1 P at 1.50 Å, 1 Li at 2.13 Å, 2 Cu at 2.28 Å
O ×8; neighbours 1 P at 1.55 Å, 1 Cu at 1.99 Å, 2 Li at 2.10–2.29 Å
Volume 71.9 Å³ per formula unit, formation energy -1417 kJ/mol

Y2CuGa3
Space group P3m1 (No. 156), 6 atoms in the conventional cell
Cell: a = 4.334 Å, c = 7.197 Å
Y ×1; neighbours 3 Cu at 2.90 Å, 9 Ga at 2.95–3.35 Å, 8 Y at 3.40–4.33 Å
Y ×1; neighbours 9 Ga at 2.96–3.35 Å, 3 Cu at 3.16 Å, 8 Y at 3.40–4.33 Å
Ga ×1; neighbours 3 Cu at 2.53 Å, 6 Y at 2.96–3.09 Å
Ga ×1; neighbours 3 Ga at 2.59 Å, 6 Y at 2.96–3.35 Å
Ga ×1; neighbours 3 Ga at 2.59 Å, 6 Y at 2.95–3.35 Å, 1 Cu at 3.03 Å
Cu ×1; neighbours 4 Ga at 2.53–3.03 Å, 6 Y at 2.90–3.16 Å
Volume 117.1 Å³ per formula unit, formation energy -393 kJ/mol
Same arrangement of atoms: Dy2NiGa3